Coordination of Zr by Se alone, 116 crystal sites (calculated)

neighbours: 3, 4, 5, 6, 7, 8, other
share: 5%, 5%, 6%, 53%, 17%, 13%, 1%